## Polymorphs of Ni3S (calculated, ±7 meV/atom)

1) Amm2, 48.1 Å³ per formula unit, energy above the lowest 0 meV/atom; a = 2.985 Å, b = 6.562 Å, c = 4.915 Å
   Ni (0.000, 0.000, 0.713): 2 S at 2.14 Å
   Ni (0.500, 0.191, 0.380): 2 S at 2.15 Å
   S (0.500, 0.500, 0.526): 6 Ni at 2.14 Å
2) C2/c, 47.7 Å³ per formula unit, energy above the lowest 9 meV/atom; a = 6.065 Å, b = 8.053 Å, c = 3.982 Å, β = 101.3 °
   Ni (0.349, 0.893, 0.934): 2 S at 2.14–2.21 Å
   Ni (0.000, 0.906, 0.250): 3 S at 2.14–2.31 Å
   S (0.000, 0.808, 0.750): 7 Ni at 2.14–2.31 Å

---

## Polymorphs of LiNi9S10

a) P2_1/c, 271.4 Å³ per formula unit, energy above the lowest 0 meV/atom; a = 8.679 Å, b = 5.926 Å, c = 11.569 Å, β = 114.2 °
   Li: 6 S at 2.46–2.49 Å
   Ni: 6 S at 2.31–2.44 Å
   S: 5 to 6 Ni at 2.31–2.44 Å, 0 to 1 Li at 2.46–2.49 Å

b) P-1, 271.3 Å³ per formula unit, energy above the lowest 3 meV/atom; a = 5.914 Å, b = 6.359 Å, c = 7.994 Å, α = 102.9 °, β = 111.6 °, γ = 90.1 °
   Li: 6 S at 2.42–2.47 Å
   Ni: 6 S at 2.32–2.42 Å
   S: 5 to 6 Ni at 2.32–2.42 Å, 0 to 1 Li at 2.42–2.47 Å

---

## Crystal structures (±0.03 eV per atom)

### LiNi2S2
Space group P-3m1 (No. 164), 5 atoms in the conventional cell
Cell: a = 3.642 Å, c = 6.175 Å
Li ×1 at 0.0000 0.0000 0.5000; neighbours 6 S at 2.62 Å
Ni ×2 at 0.3333 0.6667 0.8771; neighbours 4 S at 2.24–2.28 Å
S ×2 at 0.3333 0.6667 0.2471; neighbours 4 Ni at 2.24–2.28 Å, 3 Li at 2.62 Å
Volume 70.9 Å³ per formula unit, formation energy -3.53 eV per formula unit
Same arrangement of atoms: Cu2YbS2, CaAl2Sn2

---

### Li14Ni9P16O56
Space group P1 (No. 1), 95 atoms in the conventional cell
Cell: a = 9.486 Å, b = 10.589 Å, c = 12.219 Å, α = 113.27 °, β = 94.29 °, γ = 109.84 °
Li: neighbours 3 to 5 O at 1.89–2.44 Å
Ni: neighbours 5 to 6 O at 1.98–2.36 Å
P: neighbours 4 O at 1.49–1.64 Å
O: neighbours 1 to 2 P at 1.49–1.64 Å, 0 to 2 Ni at 1.98–2.36 Å, 0 to 2 Li at 1.89–2.44 Å
Volume 1029.1 Å³ per formula unit, formation energy -225.34 eV per formula unit

---

### Na6MnCl8
Space group Fm-3m (No. 225), 60 atoms in the conventional cell
Cell: a = 11.105 Å
Na ×24 at 0.7500 0.0000 0.7500; neighbours 6 Cl at 2.78 Å
Mn ×4 at 0.5000 0.0000 0.5000; neighbours 6 Cl at 2.55 Å
Cl ×8 at 0.7500 0.2500 0.7500; neighbours 6 Na at 2.78 Å
Cl ×24 at 0.5000 0.7300 0.0000; neighbours 1 Mn at 2.55 Å, 4 Na at 2.79 Å
Volume 342.4 Å³ per formula unit, formation energy -30.86 eV per formula unit
Same arrangement of atoms: Na6CdCl8, Mg6MnO8, Na6MgCl8, Li6NiCl8

---

## Polymorphs of LiNi2S2 (±3 kJ/mol)

1) Pnnm, 69.2 Å³ per formula unit, relative energy 0.0 kJ/mol
   Li: 6 S at 2.49–2.69 Å
   Ni: 4 S at 2.22–2.25 Å
   S: 4 Ni at 2.22–2.25 Å, 3 Li at 2.49–2.69 Å
2) P-3m1, 70.9 Å³ per formula unit, relative energy 1.1 kJ/mol
   Li: 6 S at 2.62 Å
   Ni: 4 S at 2.24–2.28 Å
   S: 4 Ni at 2.24–2.28 Å, 3 Li at 2.62 Å

---

## Bond lengths by coordination number

bond,neighbours,"average length, median (Å)","average length, middle 80% (Å)",crystals,example
Ni(II)–S,4,2.21,2.20–2.23,5,Cs2Ni3S4
Ni(II)–S,6,2.48,2.38–2.57,9,NiLa4S7

---

## Polymorphs of NiSO9 (±7 kJ/mol)

1) P1, 143.9 Å³ per formula unit, energy above the lowest 20.3 kJ/mol; a = 4.405 Å, b = 4.628 Å, c = 7.195 Å, α = 99.1 °, β = 95.8 °, γ = 92.4 °
   Ni: 4 O at 1.90–2.03 Å
   S: 4 O at 1.45–1.57 Å
   O: 0 to 1 S at 1.45–1.57 Å, 0 to 1 Ni at 1.90–2.03 Å, 0 to 1 O at 1.20–1.46 Å
2) P1, 135.8 Å³ per formula unit, energy above the lowest 0.0 kJ/mol; a = 5.292 Å, b = 5.326 Å, c = 6.239 Å, α = 66.1 °, β = 66.8 °, γ = 60.6 °
   Ni: 5 O at 1.85–2.28 Å
   S: 4 O at 1.44–1.57 Å
   O: 0 to 1 S at 1.44–1.57 Å, 0 to 1 Ni at 1.85–2.28 Å, 0 to 1 O at 1.20–1.46 Å
3) P1, 152.5 Å³ per formula unit, energy above the lowest 318.9 kJ/mol; a = 3.913 Å, b = 5.619 Å, c = 7.208 Å, α = 78.6 °, β = 81.2 °, γ = 81.9 °
   Ni: 5 O at 1.98–2.15 Å
   S: 3 O at 1.50–1.68 Å
   O: 0 to 1 S at 1.50–1.68 Å, 0 to 2 Ni at 1.98–2.15 Å, 0 to 2 O at 1.21–1.48 Å

---

## Polymorphs of NiS2O8 (±1.7 kcal/mol)

A) R3, 150.7 Å³ per formula unit, energy above the lowest 7.0 kcal/mol
   Ni: 6 O at 2.01–2.04 Å
   S: 4 O at 1.44–1.51 Å
   O: 1 S at 1.44–1.51 Å, 0 to 1 Ni at 2.01–2.04 Å
B) Pbca, 117.1 Å³ per formula unit, energy above the lowest 0.0 kcal/mol
   Ni: 6 O at 1.87–1.93 Å
   S: 4 O at 1.41–1.52 Å
   O: 1 S at 1.41–1.52 Å, 0 to 1 Ni at 1.87–1.93 Å
C) R3, 148.2 Å³ per formula unit, energy above the lowest 7.8 kcal/mol
   Ni: 6 O at 1.98–2.05 Å
   S: 4 O at 1.44–1.50 Å
   O: 1 S at 1.44–1.50 Å, 0 to 1 Ni at 1.98–2.05 Å

---

## Lowest-energy products of mixtures of solids, 0 K

3 NiS + 2 Tb = 3 Ni + Tb2S3   -881 ± 30 kJ/mol
Li2Te + Bi2Te3: no products of lower energy found
BBr3 + SnBr4: no products of lower energy found
CsF + Hf: no products of lower energy found

---

## NiLS, L = P, As and Sb, space group P2_13 (No. 198) (±0.03 eV per atom)

compound	a (Å)	volume per formula unit (Å³)	formation energy (eV per formula unit)
NiPS	5.524	42.1	-1.35
NiAsS	5.666	45.5	-1.31
NiSbS	5.909	51.6	-1.29

---

## Lowest-energy products of mixtures of solids, 0 K

5 NiS + As2S3 -> 3 NiS2 + 2 NiAsS   -0.64 ± 0.3 eV
Rb2Se + 2 SnSe -> Sn + Rb2SnSe3   -0.63 ± 0.3 eV
Tc2O7 + CuO: no products of lower energy found
LuCl3 + LiCl: no products of lower energy found
LaI3 + 3 Cs -> La + 3 CsI   -3.85 ± 0.14 eV
CaBr2 + TmBr3: no products of lower energy found
3 HgI2 + 2 Tb -> 3 Hg + 2 TbI3   -8.75 ± 0.2 eV
2 HgO + Np -> 2 Hg + NpO2   -9.17 ± 0.1 eV